Crystal structures (computed, ±5 kJ/mol per atom)

### Ba2Cd3Bi4
Space group Cmce (No. 64), 36 atoms in the conventional cell
Cell: a = 6.961 Å, b = 17.236 Å, c = 9.233 Å
Ba ×8; neighbours 8 Bi at 3.60–3.72 Å, 7 Cd at 3.70–4.42 Å, 3 Ba at 4.26–4.76 Å
Cd ×8; neighbours 5 Bi at 2.92–3.38 Å, 2 Cd at 3.48 Å, 4 Ba at 3.70–3.88 Å
Cd ×4; neighbours 6 Bi at 3.01–3.24 Å, 6 Ba at 4.08–4.42 Å
Bi ×8; neighbours 5 Cd at 2.99–3.38 Å, 4 Ba at 3.60–3.68 Å
Bi ×8; neighbours 3 Cd at 2.92–3.01 Å, 2 Bi at 3.48 Å, 4 Ba at 3.65–3.72 Å
Volume 277.0 Å³ per formula unit, formation energy -525 kJ/mol

### LaOsN3
Space group P2_1/c (No. 14), 20 atoms in the conventional cell
Cell: a = 4.762 Å, b = 10.115 Å, c = 7.148 Å, β = 108.31 °
La ×4; neighbours 7 N at 2.50–2.63 Å
Os ×4; neighbours 4 N at 1.75–1.96 Å
N ×4; neighbours 1 Os at 1.82 Å, 3 La at 2.62–2.63 Å
N ×4; neighbours 1 Os at 1.75 Å, 2 La at 2.50–2.53 Å
N ×4; neighbours 2 Os at 1.95–1.96 Å, 2 La at 2.55–2.61 Å
Volume 81.7 Å³ per formula unit, formation energy -101 kJ/mol

### Ag2CdGeS4
Space group Pmn2_1 (No. 31), 16 atoms in the conventional cell
Cell: a = 7.709 Å, b = 7.072 Å, c = 6.607 Å
Cd ×2; neighbours 4 S at 2.50–2.55 Å
Ag ×4; neighbours 4 S at 2.51–2.55 Å
Ge ×2; neighbours 4 S at 2.21–2.22 Å
S ×2; neighbours 1 Ge at 2.21 Å, 1 Cd at 2.50 Å, 2 Ag at 2.55 Å
S ×4; neighbours 1 Ge at 2.22 Å, 2 Ag at 2.51–2.55 Å, 1 Cd at 2.55 Å
S ×2; neighbours 1 Ge at 2.21 Å, 1 Cd at 2.54 Å, 2 Ag at 2.55 Å
Volume 180.1 Å³ per formula unit, formation energy -350 kJ/mol